Crystal structure (computed, machine-learned potential, ±5 kJ/mol per atom)

Dy2Ni12As7
Space group P-6 (No. 174), 21 atoms in the conventional cell
Cell: a = 9.333 Å, c = 3.776 Å
Dy ×1 at 0.6667 0.3333 0.5000
Dy ×1 at 0.3333 0.6667 0.0000
Ni ×3 at 0.0566 0.6195 0.5000
Ni ×3 at 0.2791 0.1269 0.5000
Ni ×3 at 0.4271 0.0487 0.0000
Ni ×3 at 0.0964 0.8841 0.0000
As ×3 at 0.2875 0.8821 0.5000
As ×3 at 0.4077 0.2963 0.0000
As ×1 at 0.0000 0.0000 0.5000
Volume 284.9 Å³ per formula unit, formation energy -1295 kJ/mol